# Crystal structure (computed, from a machine-learned potential, ±0.7 kcal/mol per atom)

### Na6Mg8Nb4Si3S15O72
Space group P1 (No. 1), 108 atoms in the conventional cell
Cell: a = 8.562 Å, b = 8.563 Å, c = 22.071 Å, α = 90.41 °, β = 90.01 °, γ = 119.85 °
Na: neighbours 6 to 7 O at 2.30–3.04 Å
Mg: neighbours 6 O at 1.87–2.28 Å
Nb: neighbours 6 O at 1.80–2.18 Å
Si: neighbours 4 O at 1.54–1.74 Å
S: neighbours 4 O at 1.43–1.57 Å
O: neighbours 0 to 1 S at 1.43–1.57 Å, 0 to 1 Mg at 1.87–2.28 Å, 0 to 1 Nb at 1.80–2.18 Å, 0 to 1 Si at 1.54–1.74 Å, 0 to 1 Na at 2.30–3.04 Å
Volume 1403.5 Å³ per formula unit, formation energy −5488 kcal/mol

# Crystal structures (±3 kJ/mol per atom)

### OsPSe
Space group P2_1/c (No. 14), 12 atoms in the conventional cell
Cell: a = 5.916 Å, b = 5.924 Å, c = 6.002 Å, β = 111.92 °
P ×4; neighbours 3 Os at 2.38–2.40 Å, 1 Se at 2.39 Å
Os ×4; neighbours 3 P at 2.38–2.40 Å, 3 Se at 2.43 Å
Se ×4; neighbours 1 P at 2.39 Å, 3 Os at 2.43 Å
Volume 48.8 Å³ per formula unit, formation energy -108 kJ/mol

---

### ZnCu2O4
Space group Pnma (No. 62), 28 atoms in the conventional cell
Cell: a = 8.853 Å, b = 2.854 Å, c = 10.185 Å
Zn ×4; neighbours 7 O at 2.17–2.25 Å
Cu ×4; neighbours 6 O at 1.91–2.02 Å
Cu ×4; neighbours 6 O at 1.93–2.00 Å
O ×4; neighbours 3 Cu at 1.95–2.00 Å, 2 Zn at 2.23 Å
O ×4; neighbours 3 Cu at 1.91–1.93 Å, 1 Zn at 2.19 Å
O ×4; neighbours 3 Cu at 1.99–2.02 Å, 2 Zn at 2.17 Å
O ×4; neighbours 3 Cu at 1.99 Å, 2 Zn at 2.25 Å
Volume 64.3 Å³ per formula unit, formation energy -500 kJ/mol